Isostructural Rb2EBr5, E = La, Ce, Pr, Nd and Sm, Pnma (No. 62) (computed, ±0.03 eV per atom)

{"compound": "Rb2LaBr5", "a (Å)": "13.515", "b (Å)": "9.382", "c (Å)": "8.509", "volume per formula unit (Å³)": "269.7", "E–Br distance (Å)": "2.95", "formation energy from the elements (eV per formula unit)": "-17.56"}
{"compound": "Rb2CeBr5", "a (Å)": "13.488", "b (Å)": "9.325", "c (Å)": "8.492", "volume per formula unit (Å³)": "267.1", "E–Br distance (Å)": "2.92", "formation energy from the elements (eV per formula unit)": "-17.42"}
{"compound": "Rb2PrBr5", "a (Å)": "13.475", "b (Å)": "9.297", "c (Å)": "8.477", "volume per formula unit (Å³)": "265.5", "E–Br distance (Å)": "2.90", "formation energy from the elements (eV per formula unit)": "-17.25"}
{"compound": "Rb2NdBr5", "a (Å)": "13.471", "b (Å)": "9.269", "c (Å)": "8.476", "volume per formula unit (Å³)": "264.6", "E–Br distance (Å)": "2.89", "formation energy from the elements (eV per formula unit)": "-17.24"}
{"compound": "Rb2SmBr5", "a (Å)": "13.443", "b (Å)": "9.215", "c (Å)": "8.472", "volume per formula unit (Å³)": "262.4", "E–Br distance (Å)": "2.86", "formation energy from the elements (eV per formula unit)": "-17.13"}

---

Isostructural Rb2LCl5, L = La, Ce, Pr, Nd, Sm, Eu and Gd, Pnma (No. 62) (±0.03 eV/atom)

compound  a (Å)   b (Å)  c (Å)  L–Cl distance (Å)  formation energy from the elements (eV/atom)
Rb2LaCl5  12.992  8.954  8.116  2.80               −2.568
Rb2CeCl5  12.950  8.909  8.096  2.77               −2.554
Rb2PrCl5  12.931  8.865  8.083  2.75               −2.534
Rb2NdCl5  12.930  8.840  8.070  2.73               −2.534
Rb2SmCl5  12.921  8.778  8.067  2.71               −2.525
Rb2EuCl5  12.915  8.757  8.067  2.69               −2.406
Rb2GdCl5  12.916  8.728  8.060  2.68               −2.517